Crystal structures (calculated, ±0.7 kcal/mol per atom)

### Na2GaAuF6
Space group Fm-3m (No. 225), 40 atoms in the conventional cell
Cell: a = 8.510 Å
Na ×8 at 0.2500 0.7500 0.7500
Ga ×4 at 0.5000 0.0000 0.0000; neighbours 6 F at 1.87 Å
Au ×4 at 0.0000 0.0000 0.0000; neighbours 6 F at 2.39 Å
F ×24 at 0.2197 0.0000 0.5000; neighbours 1 Ga at 1.87 Å, 1 Au at 2.39 Å
Volume 154.1 Å³ per formula unit, formation energy -517 kcal/mol

---

### Rb2GaAuF6
Space group Fm-3m (No. 225), 40 atoms in the conventional cell
Cell: a = 8.645 Å
Rb ×8 at 0.2500 0.7500 0.2500; neighbours 12 F at 3.07 Å
Ga ×4 at 0.5000 0.0000 0.0000; neighbours 6 F at 1.88 Å
Au ×4 at 0.0000 0.0000 0.0000
F ×24 at 0.5000 0.5000 0.7178; neighbours 1 Ga at 1.88 Å, 4 Rb at 3.07 Å
Volume 161.5 Å³ per formula unit, formation energy -567 kcal/mol

---

### Gd2Au5F21
Space group P4_12_12 (No. 92), 112 atoms in the conventional cell
Cell: a = 8.148 Å, c = 25.337 Å
Gd ×8 at 0.4327 0.9453 0.7478; neighbours 9 F at 2.23–2.47 Å
Au ×8 at 0.6749 0.7110 0.1395; neighbours 4 F at 1.91 Å
Au ×8 at 0.0924 0.8592 0.4071; neighbours 4 F at 1.88–1.93 Å
Au ×4 at 0.9401 0.0599 0.7500; neighbours 4 F at 1.91 Å
F ×8 at 0.6712 0.0416 0.4392; neighbours 1 Au at 1.92 Å, 1 Gd at 2.37 Å
F ×8 at 0.9599 0.3097 0.9571; neighbours 1 Au at 1.92 Å, 1 Gd at 2.31 Å
F ×8 at 0.4066 0.2080 0.1954; neighbours 1 Au at 1.93 Å, 1 Gd at 2.24 Å
F ×8 at 0.4362 0.6755 0.9985; neighbours 1 Au at 1.92 Å, 1 Gd at 2.31 Å
F ×8 at 0.8197 0.8943 0.6290; neighbours 1 Au at 1.88 Å
F ×8 at 0.9312 0.3278 0.1661; neighbours 1 Au at 1.91 Å, 1 Gd at 2.34 Å
F ×8 at 0.0582 0.7058 0.2506; neighbours 1 Au at 1.91 Å, 1 Gd at 2.41 Å
F ×8 at 0.4721 0.6366 0.6075; neighbours 1 Au at 1.90 Å
F ×8 at 0.5885 0.8017 0.9107; neighbours 1 Au at 1.92 Å, 1 Gd at 2.47 Å
F ×8 at 0.7736 0.5934 0.1971; neighbours 1 Au at 1.92 Å, 1 Gd at 2.37 Å
F ×4 at 0.2832 0.7168 0.7500; neighbours 2 Gd at 2.23 Å
Volume 420.6 Å³ per formula unit, formation energy -1277 kcal/mol

* * *

Crystal structures (±0.05 eV/atom)

AuH4Sb2F16
Space group P-1 (No. 2), 23 atoms in the conventional cell
Cell: a = 5.473 Å, b = 5.729 Å, c = 9.268 Å, α = 89.38 °, β = 85.66 °, γ = 87.57 °
Sb ×2 at 0.4257 0.2914 0.7392; neighbours 6 F at 1.85–1.97 Å
H ×2 at 0.1212 0.2223 0.2397; neighbours 1 F at 0.98 Å
H ×2 at 0.0795 0.2473 0.4569; neighbours 1 F at 0.95 Å
Au ×1 at 0.0000 0.0000 0.0000; neighbours 4 F at 2.12 Å
F ×2 at 0.0133 0.7491 0.6254; neighbours 1 H at 0.95 Å
F ×2 at 0.1992 0.1965 0.1418; neighbours 1 H at 0.98 Å, 1 Au at 2.13 Å
F ×2 at 0.1761 0.2586 0.6117; neighbours 1 Sb at 1.89 Å
F ×2 at 0.1967 0.4559 0.8629; neighbours 1 Sb at 1.87 Å
F ×2 at 0.3448 0.7103 0.1210; neighbours 1 Sb at 1.87 Å
F ×2 at 0.2939 0.0115 0.8376; neighbours 1 Sb at 1.97 Å, 1 Au at 2.12 Å
F ×2 at 0.3680 0.9077 0.3753; neighbours 1 Sb at 1.85 Å
F ×2 at 0.4578 0.4403 0.3506; neighbours 1 Sb at 1.85 Å
Volume 289.5 Å³ per formula unit, formation energy -1.928 eV/atom

Na2HgAuF6
Space group P-1 (No. 2), 10 atoms in the conventional cell
Cell: a = 5.839 Å, b = 5.958 Å, c = 6.035 Å, α = 86.26 °, β = 65.58 °, γ = 61.31 °
Na ×2 at 0.3809 0.8156 0.4163; neighbours 6 F at 2.24–2.39 Å
Hg ×1 at 0.0000 0.5000 0.5000; neighbours 6 F at 2.04–2.52 Å
Au ×1 at 0.0000 0.0000 0.0000; neighbours 4 F at 2.09 Å
F ×2 at 0.2161 0.1545 0.7241; neighbours 1 Au at 2.10 Å, 2 Na at 2.24–2.37 Å, 1 Hg at 2.49 Å
F ×2 at 0.4132 0.4369 0.3298; neighbours 1 Hg at 2.04 Å, 2 Na at 2.25–2.35 Å
F ×2 at 0.9233 0.8886 0.7281; neighbours 1 Au at 2.09 Å, 2 Na at 2.26–2.39 Å, 1 Hg at 2.52 Å
Volume 165.3 Å³ per formula unit, formation energy -1.863 eV/atom

Rb2HgAuF6
Space group I4/mmm (No. 139), 20 atoms in the conventional cell
Cell: a = 6.309 Å, c = 9.354 Å
Rb ×4 at 0.5000 0.0000 0.2500; neighbours 12 F at 3.17–3.23 Å
Hg ×2 at 0.5000 0.5000 0.0000; neighbours 6 F at 2.07–2.37 Å
Au ×2 at 0.5000 0.5000 0.5000; neighbours 4 F at 2.09 Å
F ×8 at 0.2341 0.2341 0.0000; neighbours 1 Au at 2.09 Å, 1 Hg at 2.37 Å, 4 Rb at 3.23 Å
F ×4 at 0.0000 0.0000 0.2790; neighbours 1 Hg at 2.07 Å, 4 Rb at 3.17 Å
Volume 186.2 Å³ per formula unit, formation energy -1.897 eV/atom
Same arrangement of atoms: Rb2AgAuCl6, K2CuAuCl6